Isostructural Mg14LMo, L = V, Cr, Cu and Zn, P-6m2 (No. 187) (calculated, ±0.05 eV/atom)

compound: Mg14VMo, Mg14CrMo, Mg14CuMo, Mg14ZnMo
a (Å): 6.234, 6.241, 6.209, 6.229
c (Å): 9.942, 9.955, 9.840, 9.937
L–Mg distance (Å): 3.06, 3.07, 2.99, 3.05
formation energy from the elements (eV/atom): 0.190, 0.172, 0.122, 0.105